Relaxed crystal structures (computed, machine-learned potential, ±0.03 eV/atom)

### Bi2IBr
Space group C2/m (No. 12), 48 atoms in the conventional cell
Cell: a = 14.129 Å, b = 4.312 Å, c = 29.146 Å, β = 98.56 °
Bi ×4 at 0.8662 0.5000 0.6578
Bi ×4 at 0.3641 0.0000 0.7627
Bi ×4 at 0.6757 0.0000 0.0015
Bi ×4 at 0.0361 0.0000 0.5659
Bi ×4 at 0.0179 0.0000 0.6687
Bi ×4 at 0.1114 0.5000 0.8966
I ×4 at 0.2524 0.0000 0.8713
I ×4 at 0.2069 0.5000 0.7423
I ×4 at 0.9731 0.0000 0.9253
Br ×4 at 0.1743 0.5000 0.5950
Br ×4 at 0.0047 0.0000 0.7881
Br ×4 at 0.8965 0.5000 0.5400
Volume 146.3 Å³ per formula unit, formation energy −0.367 eV/atom

---

### Bi4I3Br
Space group Cmc2_1 (No. 36), 32 atoms in the conventional cell
Cell: a = 4.344 Å, b = 14.332 Å, c = 19.302 Å
Bi ×4 at 0.0000 0.2574 0.8573
Bi ×4 at 0.0000 0.4263 0.5038
Bi ×4 at 0.0000 0.2205 0.0136
Bi ×4 at 0.0000 0.4602 0.6599
I ×4 at 0.0000 0.1088 0.6273
I ×4 at 0.0000 0.3885 0.3181
I ×4 at 0.0000 0.0977 0.4004
Br ×4 at 0.0000 0.1712 0.1946
Volume 300.4 Å³ per formula unit, formation energy −0.324 eV/atom